Relaxed crystal structure (calculated, ±0.05 eV per atom)

### Cu2H2Se2O7
Space group P2_1/c (No. 14), 52 atoms in the conventional cell
Cell: a = 8.392 Å, b = 7.428 Å, c = 10.466 Å, β = 111.91 °
Cu ×4; neighbours 6 O at 1.97–2.36 Å
Cu ×4; neighbours 4 O at 1.92–1.96 Å
H ×4; neighbours 1 O at 0.98 Å
H ×4; neighbours 1 O at 0.98 Å
Se ×4; neighbours 3 O at 1.70–1.73 Å
Se ×4; neighbours 3 O at 1.68–1.71 Å
O ×4; neighbours 1 Se at 1.70 Å, 2 Cu at 1.92–2.36 Å
O ×4; neighbours 1 Se at 1.70 Å, 2 Cu at 1.97–2.25 Å
O ×4; neighbours 1 Se at 1.73 Å, 1 Cu at 1.98 Å
O ×4; neighbours 1 Se at 1.68 Å, 1 Cu at 1.93 Å
O ×4; neighbours 1 Se at 1.70 Å, 1 Cu at 1.94 Å
O ×4; neighbours 1 Se at 1.71 Å, 2 Cu at 1.96–2.00 Å
O ×4; neighbours 2 H at 0.98 Å, 1 Cu at 2.01 Å
Volume 151.3 Å³ per formula unit, formation energy -12.47 eV per formula unit

---

Relaxed crystal structures (±1.2 kcal/mol per atom)

Cu3H4SeO8
Space group P1 (No. 1), 64 atoms in the conventional cell
Cell: a = 6.566 Å, b = 7.454 Å, c = 14.780 Å, α = 90.00 °, β = 89.18 °, γ = 88.61 °
Cu: neighbours 3 to 4 O at 1.79–2.28 Å
H: neighbours 1 O at 0.97–1.03 Å
Se: neighbours 3 O at 1.66–1.86 Å
O: neighbours 0 to 1 Se at 1.66–1.86 Å, 0 to 3 Cu at 1.79–2.28 Å, 0 to 2 H at 0.97–1.03 Å, 0 to 1 O at 1.47 Å
Volume 180.8 Å³ per formula unit, formation energy −254 kcal/mol

CuH6Se2O8
Space group P2_1/c (No. 14), 34 atoms in the conventional cell
Cell: a = 6.220 Å, b = 6.116 Å, c = 9.093 Å, β = 90.90 °
Cu ×2 at 0.0000 0.0000 0.5000; neighbours 4 O at 1.94–1.99 Å
H ×4 at 0.5837 0.2286 0.6659; neighbours 1 O at 1.00 Å
H ×4 at 0.3523 0.7008 0.5702; neighbours 1 O at 0.97 Å
H ×4 at 0.2261 0.5464 0.4642; neighbours 1 O at 0.97 Å
Se ×4 at 0.2381 0.2713 0.7427; neighbours 3 O at 1.68–1.77 Å
O ×4 at 0.2742 0.6965 0.4764; neighbours 2 H at 0.97 Å
O ×4 at 0.1047 0.0416 0.6996; neighbours 1 Se at 1.68 Å, 1 Cu at 1.94 Å
O ×4 at 0.2055 0.2772 0.9257; neighbours 1 Se at 1.68 Å, 1 Cu at 1.99 Å
O ×4 at 0.5033 0.1669 0.7507; neighbours 1 H at 1.00 Å, 1 Se at 1.77 Å
Volume 173.0 Å³ per formula unit, formation energy −397 kcal/mol

Sr2CuH2Se4O12
Space group P-1 (No. 2), 21 atoms in the conventional cell
Cell: a = 5.354 Å, b = 7.219 Å, c = 8.740 Å, α = 76.73 °, β = 74.31 °, γ = 82.34 °
Sr ×2 at 0.0889 0.2257 0.5755; neighbours 7 O at 2.48–2.76 Å
Cu ×1 at 0.0000 0.0000 0.0000; neighbours 4 O at 1.92–2.03 Å
H ×2 at 0.3463 0.7693 0.0947; neighbours 1 O at 0.96 Å
Se ×2 at 0.4325 0.0848 0.2162; neighbours 3 O at 1.65–1.90 Å
Se ×2 at 0.2325 0.5686 0.7898; neighbours 3 O at 1.64–1.81 Å
O ×2 at 0.2162 0.8613 0.1387; neighbours 1 H at 0.96 Å, 1 Cu at 1.92 Å, 1 Sr at 2.58 Å
O ×2 at 0.1325 0.5476 0.6286; neighbours 1 Se at 1.68 Å, 2 Sr at 2.52–2.56 Å
O ×2 at 0.0081 0.7070 0.8877; neighbours 1 Se at 1.64 Å
O ×2 at 0.5224 0.2642 0.3175; neighbours 2 Se at 1.81–1.90 Å, 1 Sr at 2.76 Å
O ×2 at 0.2970 0.0640 0.7997; neighbours 1 Se at 1.68 Å, 1 Cu at 2.03 Å, 1 Sr at 2.49 Å
O ×2 at 0.2475 0.9935 0.3949; neighbours 1 Se at 1.65 Å, 2 Sr at 2.48 Å
Volume 315.6 Å³ per formula unit, formation energy −705 kcal/mol

TlCuHSeO5
Space group P2_1/m (No. 11), 18 atoms in the conventional cell
Cell: a = 4.545 Å, b = 5.929 Å, c = 8.961 Å, β = 94.45 °
Tl ×2 at 0.0975 0.2500 0.8860; neighbours 4 O at 2.61–3.01 Å
Cu ×2 at 0.0000 0.5000 0.5000; neighbours 6 O at 1.91–2.40 Å
H ×2 at 0.4039 0.2500 0.6040; neighbours 1 O at 0.97 Å
Se ×2 at 0.4825 0.2500 0.2713; neighbours 4 O at 1.62–1.69 Å
O ×2 at 0.1904 0.2500 0.6024; neighbours 1 H at 0.97 Å, 2 Cu at 1.91 Å, 1 Tl at 2.61 Å
O ×4 at 0.2866 0.4787 0.2859; neighbours 1 Se at 1.63 Å, 1 Cu at 2.40 Å, 1 Tl at 2.75 Å
O ×2 at 0.6583 0.2500 0.1204; neighbours 1 Se at 1.62 Å, 1 Tl at 3.01 Å
O ×2 at 0.7261 0.2500 0.4233; neighbours 1 Se at 1.69 Å, 2 Cu at 2.02 Å
Volume 120.4 Å³ per formula unit, formation energy −195 kcal/mol

Tl2CuH12Se2O14
Space group P2_1/c (No. 14), 62 atoms in the conventional cell
Cell: a = 6.267 Å, b = 12.423 Å, c = 9.343 Å, β = 104.69 °
Tl ×4 at 0.1524 0.1510 0.8728; neighbours 7 O at 2.80–3.13 Å
Cu ×2 at 0.5000 0.5000 0.0000; neighbours 6 O at 1.95–2.32 Å
H ×4 at 0.1888 0.4149 0.8036; neighbours 1 O at 0.98 Å
H ×4 at 0.4118 0.3796 0.7667; neighbours 1 O at 0.98 Å
H ×4 at 0.5698 0.3993 0.2795; neighbours 1 O at 0.98 Å
H ×4 at 0.4902 0.3092 0.1623; neighbours 1 O at 0.98 Å
H ×4 at 0.1708 0.5547 0.0952; neighbours 1 O at 0.98 Å
H ×4 at 0.1816 0.6361 0.9686; neighbours 1 O at 0.98 Å
Se ×4 at 0.7721 0.3651 0.6032; neighbours 4 O at 1.63 Å
O ×4 at 0.9217 0.2576 0.5975; neighbours 1 Se at 1.64 Å, 2 Tl at 2.93–3.05 Å
O ×4 at 0.7415 0.4347 0.4511; neighbours 1 Se at 1.63 Å, 2 Tl at 3.04–3.13 Å
O ×4 at 0.9049 0.4412 0.7416; neighbours 1 Se at 1.65 Å, 1 Tl at 2.80 Å
O ×4 at 0.5321 0.3296 0.6289; neighbours 1 Se at 1.64 Å, 1 Tl at 2.93 Å
O ×4 at 0.3427 0.3944 0.8476; neighbours 2 H at 0.98 Å, 1 Cu at 2.00 Å
O ×4 at 0.4622 0.3836 0.1860; neighbours 2 H at 0.98 Å, 1 Cu at 2.32 Å, 1 Tl at 2.95 Å
O ×4 at 0.2138 0.5615 0.0017; neighbours 2 H at 0.98 Å, 1 Cu at 1.95 Å
Volume 351.8 Å³ per formula unit, formation energy −737 kcal/mol

CuH2SiO4
Space group R-3 (No. 148), 144 atoms in the conventional cell
Cell: a = 14.531 Å, c = 7.732 Å
Cu ×18 at 0.9298 0.2606 0.7319; neighbours 5 O at 1.94–2.45 Å
Si ×18 at 0.1167 0.4911 0.7085; neighbours 4 O at 1.61–1.64 Å
H ×18 at 0.1569 0.5527 0.3586; neighbours 1 O at 0.97 Å
H ×18 at 0.2099 0.5138 0.2180; neighbours 1 O at 0.98 Å
O ×18 at 0.9281 0.1082 0.0846; neighbours 2 Si at 1.64 Å
O ×18 at 0.7191 0.0185 0.0629; neighbours 1 Si at 1.61 Å, 2 Cu at 1.94 Å
O ×18 at 0.8413 0.1079 0.7841; neighbours 1 Si at 1.61 Å, 2 Cu at 1.94–1.97 Å
O ×18 at 0.8597 0.0422 0.4257; neighbours 2 H at 0.97 Å, 1 Cu at 2.45 Å
Volume 78.5 Å³ per formula unit, formation energy −336 kcal/mol